Crystal structures (computed, ±3 kJ/mol per atom)

### Li2Mn3P4O14
Space group P2_1 (No. 4), 46 atoms in the conventional cell
Cell: a = 6.398 Å, b = 7.209 Å, c = 13.324 Å, β = 93.23 °
Li ×2 at 0.4079 0.7212 0.9814; neighbours 4 O at 2.02–2.10 Å
Li ×2 at 0.0131 0.8252 0.5394; neighbours 4 O at 1.94–2.14 Å
Mn ×2 at 0.1445 0.0112 0.8928; neighbours 5 O at 2.02–2.25 Å
Mn ×2 at 0.7339 0.3559 0.7285; neighbours 6 O at 2.04–2.53 Å
Mn ×2 at 0.4639 0.8545 0.6149; neighbours 5 O at 2.04–2.42 Å
P ×2 at 0.8701 0.6909 0.9002; neighbours 4 O at 1.49–1.65 Å
P ×2 at 0.6122 0.0140 0.8295; neighbours 4 O at 1.51–1.61 Å
P ×2 at 0.1098 0.1907 0.6654; neighbours 4 O at 1.51–1.61 Å
P ×2 at 0.3512 0.4824 0.5899; neighbours 4 O at 1.51–1.60 Å
O ×2 at 0.7218 0.6341 0.9804; neighbours 1 P at 1.52 Å, 1 Mn at 2.05 Å, 1 Li at 2.10 Å
O ×2 at 0.0944 0.7155 0.9405; neighbours 1 P at 1.51 Å, 1 Li at 2.05 Å, 1 Mn at 2.25 Å
O ×2 at 0.8181 0.9111 0.8775; neighbours 2 P at 1.61–1.65 Å, 1 Mn at 2.21 Å
O ×2 at 0.4333 0.8973 0.8645; neighbours 1 P at 1.52 Å, 1 Li at 2.02 Å, 1 Mn at 2.08 Å
O ×2 at 0.6231 0.2102 0.8690; neighbours 1 P at 1.51 Å, 1 Li at 2.02 Å, 1 Mn at 2.29 Å
O ×2 at 0.8359 0.5882 0.8038; neighbours 1 P at 1.49 Å, 1 Mn at 2.04 Å
O ×2 at 0.0503 0.1697 0.7734; neighbours 1 P at 1.52 Å, 2 Mn at 2.02–2.47 Å
O ×2 at 0.6265 0.0183 0.7166; neighbours 1 P at 1.51 Å, 2 Mn at 2.04–2.53 Å
O ×2 at 0.3045 0.3329 0.6748; neighbours 2 P at 1.60 Å
O ×2 at 0.5771 0.5337 0.6182; neighbours 1 P at 1.52 Å, 2 Mn at 2.15–2.42 Å
O ×2 at 0.9340 0.2899 0.6067; neighbours 1 P at 1.51 Å, 1 Li at 2.01 Å, 1 Mn at 2.18 Å
O ×2 at 0.2181 0.6538 0.6000; neighbours 1 P at 1.51 Å, 1 Li at 1.94 Å, 1 Mn at 2.14 Å
O ×2 at 0.1843 0.0174 0.6153; neighbours 1 P at 1.51 Å, 1 Li at 2.00 Å, 1 Mn at 2.14 Å
O ×2 at 0.3118 0.3854 0.4896; neighbours 1 P at 1.52 Å, 1 Mn at 2.07 Å, 1 Li at 2.14 Å
Volume 306.8 Å³ per formula unit, formation energy -5487 kJ/mol

---

### LiMnPO4
Space group P6_3 (No. 173), 126 atoms in the conventional cell
Cell: a = 15.113 Å, c = 7.792 Å
Li ×6 at 0.0010 0.6895 0.9755; neighbours 5 O at 2.02–2.32 Å
Li ×6 at 0.3411 0.9909 0.0877; neighbours 4 O at 1.95–2.20 Å
Li ×2 at 0.3333 0.6667 0.2227; neighbours 3 O at 1.83 Å
Li ×2 at 0.0000 0.0000 0.3356; neighbours 3 O at 1.82 Å
Li ×2 at 0.3333 0.6667 0.7258; neighbours 3 O at 1.82 Å
Mn ×6 at 0.0906 0.8620 0.2881; neighbours 4 O at 2.03–2.09 Å
Mn ×6 at 0.1003 0.5773 0.2657; neighbours 4 O at 2.01–2.08 Å
Mn ×6 at 0.2507 0.8080 0.7799; neighbours 4 O at 2.04–2.09 Å
P ×6 at 0.0891 0.8651 0.6914; neighbours 4 O at 1.53 Å
P ×6 at 0.1062 0.5833 0.8687; neighbours 4 O at 1.53–1.55 Å
P ×6 at 0.2509 0.8041 0.3680; neighbours 4 O at 1.53–1.55 Å
O ×6 at 0.0133 0.8904 0.7788; neighbours 1 P at 1.54 Å, 1 Li at 1.82 Å, 1 Mn at 2.09 Å
O ×6 at 0.0391 0.8024 0.5289; neighbours 1 P at 1.53 Å, 1 Mn at 2.06 Å, 1 Li at 2.09 Å
O ×6 at 0.1885 0.9641 0.6439; neighbours 1 P at 1.54 Å, 1 Mn at 2.03 Å, 1 Li at 2.11 Å
O ×6 at 0.1129 0.8004 0.8153; neighbours 1 P at 1.54 Å, 1 Mn at 2.05 Å, 1 Li at 2.10 Å
O ×6 at 0.0215 0.5675 0.7433; neighbours 1 P at 1.53 Å, 1 Li at 1.95 Å, 1 Mn at 2.04 Å
O ×6 at 0.2325 0.8799 0.2607; neighbours 1 P at 1.55 Å, 1 Mn at 2.03 Å, 2 Li at 2.14–2.32 Å
O ×6 at 0.1497 0.7062 0.4022; neighbours 1 P at 1.53 Å, 1 Mn at 2.01 Å
O ×6 at 0.0949 0.6340 0.0311; neighbours 1 P at 1.53 Å, 1 Li at 2.02 Å, 1 Mn at 2.04 Å
O ×6 at 0.3004 0.8590 0.5367; neighbours 1 P at 1.53 Å, 1 Mn at 2.04 Å, 1 Li at 2.12 Å
O ×6 at 0.2117 0.6548 0.7896; neighbours 1 P at 1.54 Å, 1 Li at 1.82 Å, 1 Mn at 2.09 Å
O ×6 at 0.0950 0.4779 0.9100; neighbours 1 P at 1.55 Å, 1 Mn at 2.06 Å, 1 Li at 2.20 Å
O ×6 at 0.3256 0.7812 0.2705; neighbours 1 P at 1.54 Å, 1 Li at 1.83 Å, 1 Mn at 2.08 Å
Volume 85.6 Å³ per formula unit, formation energy -1700 kJ/mol

---

### Li3Mn3P4O16
Space group P-1 (No. 2), 52 atoms in the conventional cell
Cell: a = 8.347 Å, b = 9.009 Å, c = 9.822 Å, α = 107.01 °, β = 105.87 °, γ = 110.91 °
Li ×2 at 0.9283 0.5259 0.2123; neighbours 4 O at 1.87–2.05 Å
Li ×2 at 0.5895 0.5926 0.1727; neighbours 4 O at 1.91–2.20 Å
Li ×2 at 0.7230 0.6621 0.7496; neighbours 3 O at 1.94–2.07 Å
Mn ×2 at 0.1955 0.9283 0.4259; neighbours 5 O at 1.83–2.21 Å
Mn ×2 at 0.1543 0.8941 0.8450; neighbours 6 O at 1.82–2.53 Å
Mn ×2 at 0.5179 0.9510 0.7352; neighbours 5 O at 1.88–2.12 Å
P ×2 at 0.4056 0.7333 0.3829; neighbours 4 O at 1.49–1.59 Å
P ×2 at 0.9851 0.8211 0.0961; neighbours 4 O at 1.48–1.58 Å
P ×2 at 0.4596 0.7760 0.9554; neighbours 4 O at 1.47–1.59 Å
P ×2 at 0.9081 0.7447 0.5131; neighbours 4 O at 1.50–1.58 Å
O ×2 at 0.1949 0.9372 0.2275; neighbours 1 P at 1.58 Å, 2 Mn at 1.97–2.12 Å
O ×2 at 0.5703 0.9507 0.1153; neighbours 1 P at 1.59 Å, 2 Mn at 1.94–2.07 Å
O ×2 at 0.1297 0.8520 0.5729; neighbours 1 P at 1.58 Å, 2 Mn at 1.90–2.53 Å
O ×2 at 0.5228 0.9105 0.3739; neighbours 1 P at 1.59 Å, 2 Mn at 1.93–2.21 Å
O ×2 at 0.2047 0.7118 0.3413; neighbours 1 P at 1.54 Å, 1 Mn at 1.92 Å, 1 Li at 2.03 Å
O ×2 at 0.8784 0.9165 0.1558; neighbours 1 P at 1.55 Å, 1 Mn at 1.82 Å
O ×2 at 0.4931 0.7742 0.5583; neighbours 1 P at 1.54 Å, 1 Mn at 1.88 Å
O ×2 at 0.2516 0.7399 0.8858; neighbours 1 P at 1.55 Å, 1 Mn at 1.92 Å, 1 Li at 2.05 Å
O ×2 at 0.8296 0.8731 0.4998; neighbours 1 P at 1.54 Å, 1 Mn at 1.83 Å
O ×2 at 0.5600 0.8227 0.8501; neighbours 1 P at 1.56 Å, 1 Mn at 1.89 Å
O ×2 at 0.4131 0.5789 0.2816; neighbours 1 P at 1.49 Å, 2 Li at 1.94–2.03 Å
O ×2 at 0.8992 0.6408 0.0844; neighbours 1 P at 1.48 Å, 1 Li at 1.87 Å
O ×2 at 0.8184 0.5963 0.3526; neighbours 1 P at 1.50 Å, 2 Li at 1.93–2.20 Å
O ×2 at 0.1043 0.3009 0.3507; neighbours 1 P at 1.53 Å, 1 Li at 1.95 Å, 1 Mn at 2.12 Å
O ×2 at 0.9830 0.8276 0.9421; neighbours 1 P at 1.53 Å, 1 Mn at 1.94 Å, 1 Li at 2.07 Å
O ×2 at 0.5247 0.3706 0.0154; neighbours 1 P at 1.47 Å, 2 Li at 1.91–2.01 Å
Volume 298.9 Å³ per formula unit, formation energy -5979 kJ/mol

---

### Li5Mn4P8O28
Space group P1 (No. 1), 90 atoms in the conventional cell
Cell: a = 9.580 Å, b = 9.635 Å, c = 11.014 Å, α = 78.51 °, β = 88.91 °, γ = 89.11 °
Li: neighbours 3 to 5 O at 1.75–2.38 Å
Mn: neighbours 5 to 6 O at 1.83–2.49 Å
P: neighbours 4 O at 1.46–1.61 Å
O: neighbours 1 to 2 P at 1.46–1.61 Å, 0 to 2 Li at 1.75–2.38 Å, 0 to 2 Mn at 1.83–2.49 Å
Volume 498.0 Å³ per formula unit, formation energy -10666 kJ/mol

---

### LiMnP3O9
Space group P-6c2 (No. 188), 28 atoms in the conventional cell
Cell: a = 6.337 Å, c = 9.698 Å
Li ×2 at 0.6667 0.3333 0.0000; neighbours 6 O at 2.35 Å
Mn ×2 at 0.3333 0.6667 0.0000; neighbours 6 O at 2.20 Å
P ×6 at 0.7266 0.7392 0.7500; neighbours 4 O at 1.49–1.58 Å
O ×12 at 0.3777 0.9827 0.6178; neighbours 1 P at 1.49 Å, 1 Mn at 2.20 Å, 1 Li at 2.35 Å
O ×6 at 0.7809 0.0112 0.7500; neighbours 2 P at 1.57 Å
Volume 168.7 Å³ per formula unit, formation energy -3333 kJ/mol

---

### Li3Mn3P4O16
Space group P2_1 (No. 4), 52 atoms in the conventional cell
Cell: a = 7.516 Å, b = 7.970 Å, c = 9.864 Å, β = 93.08 °
Li ×2 at 0.3332 0.3725 0.1749; neighbours 5 O at 1.84–2.28 Å
Li ×2 at 0.8509 0.1402 0.4245; neighbours 5 O at 1.88–2.14 Å
Li ×2 at 0.8406 0.1315 0.9234; neighbours 5 O at 1.83–2.32 Å
Mn ×2 at 0.3417 0.3613 0.6877; neighbours 5 O at 1.85–2.12 Å
Mn ×2 at 0.7522 0.4916 0.3774; neighbours 6 O at 1.87–2.23 Å
Mn ×2 at 0.7749 0.5087 0.8775; neighbours 6 O at 1.87–2.41 Å
P ×2 at 0.0606 0.8043 0.3577; neighbours 4 O at 1.51–1.54 Å
P ×2 at 0.0633 0.8182 0.8587; neighbours 4 O at 1.49–1.57 Å
P ×2 at 0.5588 0.6850 0.0993; neighbours 4 O at 1.47–1.61 Å
P ×2 at 0.5666 0.6857 0.6145; neighbours 4 O at 1.51–1.56 Å
O ×2 at 0.2112 0.8809 0.9637; neighbours 1 P at 1.56 Å, 1 Mn at 1.87 Å, 1 Li at 2.32 Å
O ×2 at 0.2082 0.8609 0.4627; neighbours 1 P at 1.54 Å, 1 Mn at 1.90 Å, 1 Li at 2.14 Å
O ×2 at 0.1344 0.8138 0.2154; neighbours 1 P at 1.54 Å, 1 Mn at 1.95 Å, 1 Li at 2.01 Å
O ×2 at 0.0936 0.4319 0.1504; neighbours 1 P at 1.49 Å, 2 Li at 1.83–1.86 Å
O ×2 at 0.1537 0.8131 0.7193; neighbours 1 P at 1.57 Å, 1 Mn at 1.87 Å, 1 Li at 1.98 Å
O ×2 at 0.1006 0.4237 0.6391; neighbours 1 P at 1.54 Å, 1 Li at 1.88 Å, 1 Mn at 1.91 Å
O ×2 at 0.2959 0.1508 0.7785; neighbours 1 P at 1.61 Å, 2 Mn at 1.94–2.01 Å
O ×2 at 0.2833 0.1278 0.2862; neighbours 1 P at 1.52 Å, 1 Mn at 1.90 Å, 1 Li at 2.28 Å
O ×2 at 0.3618 0.1804 0.5314; neighbours 1 P at 1.56 Å, 2 Mn at 1.97–2.12 Å
O ×2 at 0.4069 0.5634 0.6120; neighbours 1 P at 1.55 Å, 1 Mn at 1.85 Å, 1 Li at 2.05 Å
O ×2 at 0.3455 0.1936 0.0322; neighbours 1 P at 1.52 Å, 1 Mn at 1.97 Å, 1 Li at 2.01 Å
O ×2 at 0.4075 0.5675 0.0965; neighbours 1 P at 1.47 Å, 2 Li at 1.84–1.93 Å
O ×2 at 0.5096 0.8607 0.6497; neighbours 1 P at 1.51 Å, 1 Li at 2.04 Å, 1 Mn at 2.23 Å
O ×2 at 0.4929 0.3645 0.8488; neighbours 1 P at 1.57 Å, 2 Mn at 1.90–2.41 Å
O ×2 at 0.0046 0.6297 0.3982; neighbours 1 P at 1.51 Å, 1 Li at 2.01 Å, 1 Mn at 2.19 Å
O ×2 at 0.9791 0.1381 0.1012; neighbours 1 P at 1.53 Å, 1 Li at 1.99 Å, 1 Mn at 2.12 Å
Volume 295.0 Å³ per formula unit, formation energy -6137 kJ/mol